# Crystal structures (calculated, machine-learned potential, ±0.03 eV/atom)

### AgCrHfS4
Space group Pmn2_1 (No. 31), 28 atoms in the conventional cell
Cell: a = 3.582 Å, b = 11.236 Å, c = 13.029 Å
Hf ×2 at 0.0000 0.8129 0.1002; neighbours 6 S at 2.45–2.65 Å
Hf ×2 at 0.5000 0.6552 0.4102; neighbours 6 S at 2.50–2.59 Å
Cr ×2 at 0.5000 0.7082 0.8837; neighbours 6 S at 2.40–2.43 Å
Cr ×2 at 0.0000 0.8247 0.5960; neighbours 6 S at 2.37–2.52 Å
Ag ×2 at 0.5000 0.5255 0.6946; neighbours 6 S at 2.78–2.89 Å
Ag ×2 at 0.0000 0.9875 0.3221; neighbours 8 S at 2.83–3.24 Å
S ×2 at 0.0000 0.7031 0.2799; neighbours 3 Hf at 2.53–2.65 Å, 2 Ag at 2.80–3.24 Å
S ×2 at 0.5000 0.7822 0.7098; neighbours 3 Cr at 2.37–2.41 Å, 2 Ag at 2.89–2.97 Å
S ×2 at 0.5000 0.6635 0.0640; neighbours 1 Cr at 2.40 Å, 2 Hf at 2.50 Å
S ×2 at 0.0000 0.8503 0.9146; neighbours 2 Cr at 2.43 Å, 1 Hf at 2.45 Å, 2 Ag at 2.83 Å
S ×2 at 0.0000 0.6192 0.5418; neighbours 1 Cr at 2.41 Å, 2 Hf at 2.51 Å, 2 Ag at 2.88 Å
S ×2 at 0.5000 0.8650 0.4733; neighbours 2 Cr at 2.44 Å, 1 Hf at 2.50 Å, 2 Ag at 3.00 Å
S ×2 at 0.0000 0.5659 0.8545; neighbours 2 Cr at 2.43 Å, 1 Hf at 2.59 Å, 2 Ag at 2.78 Å
S ×2 at 0.5000 0.9614 0.1553; neighbours 1 Cr at 2.52 Å, 2 Hf at 2.55 Å, 2 Ag at 2.83 Å
Volume 131.1 Å³ per formula unit, formation energy -1.055 eV/atom

### AgCrHfS4
Space group P1 (No. 1), 28 atoms in the conventional cell
Cell: a = 6.605 Å, b = 7.932 Å, c = 11.245 Å, α = 81.87 °, β = 82.03 °, γ = 89.87 °
Hf ×1 at 0.8862 0.2902 0.3650; neighbours 5 S at 2.40–2.62 Å
Hf ×1 at 0.2118 0.8891 0.0095; neighbours 6 S at 2.48–2.61 Å
Hf ×1 at 0.7141 0.1269 0.0037; neighbours 6 S at 2.47–2.68 Å
Hf ×1 at 0.6568 0.4676 0.6506; neighbours 5 S at 2.39–2.69 Å
Cr ×1 at 0.1261 0.7039 0.6965; neighbours 4 S at 2.11–2.25 Å
Cr ×1 at 0.4848 0.5128 0.2619; neighbours 5 S at 2.28–2.50 Å
Cr ×1 at 0.3520 0.9884 0.3616; neighbours 5 S at 2.22–2.47 Å
Cr ×1 at 0.6124 0.9948 0.6298; neighbours 5 S at 2.34–2.52 Å
Ag ×1 at 0.2209 0.1967 0.6744; neighbours 4 S at 2.41–2.65 Å
Ag ×1 at 0.9589 0.8238 0.3412; neighbours 4 S at 2.42–2.67 Å
Ag ×1 at 0.2527 0.3335 0.0029; neighbours 5 S at 2.50–3.12 Å
Ag ×1 at 0.6717 0.6831 0.9741; neighbours 5 S at 2.61–2.78 Å
S ×1 at 0.0709 0.6714 0.8880; neighbours 1 Cr at 2.11 Å, 1 Hf at 2.60 Å, 2 Ag at 2.69–3.12 Å
S ×1 at 0.7591 0.3388 0.1647; neighbours 2 Hf at 2.49–2.68 Å, 1 Cr at 2.50 Å
S ×1 at 0.0659 0.1451 0.8933; neighbours 2 Hf at 2.47–2.52 Å, 2 Ag at 2.50 Å
S ×1 at 0.8573 0.8682 0.1229; neighbours 2 Hf at 2.50–2.54 Å, 2 Ag at 2.61–2.78 Å
S ×1 at 0.2945 0.7112 0.3659; neighbours 2 Cr at 2.22–2.35 Å, 1 Ag at 2.42 Å
S ×1 at 0.8567 0.2200 0.6015; neighbours 1 Cr at 2.37 Å, 2 Hf at 2.45–2.62 Å, 1 Ag at 2.65 Å
S ×1 at 0.2586 0.2871 0.3584; neighbours 2 Cr at 2.37–2.44 Å, 1 Hf at 2.45 Å
S ×1 at 0.8218 0.7455 0.6356; neighbours 2 Cr at 2.22–2.41 Å, 1 Hf at 2.44 Å
S ×1 at 0.2852 0.9377 0.5859; neighbours 3 Cr at 2.25–2.47 Å, 1 Ag at 2.42 Å
S ×1 at 0.6836 0.0202 0.4105; neighbours 2 Cr at 2.35–2.43 Å, 1 Hf at 2.48 Å, 1 Ag at 2.51 Å
S ×1 at 0.3053 0.4957 0.6235; neighbours 1 Cr at 2.22 Å, 1 Hf at 2.39 Å, 1 Ag at 2.41 Å
S ×1 at 0.7173 0.5474 0.4071; neighbours 2 Hf at 2.40–2.69 Å, 1 Cr at 2.43 Å, 1 Ag at 2.67 Å
S ×1 at 0.3818 0.0468 0.1450; neighbours 1 Cr at 2.39 Å, 2 Hf at 2.48–2.55 Å, 1 Ag at 2.79 Å
S ×1 at 0.5459 0.9662 0.8576; neighbours 1 Cr at 2.52 Å, 2 Hf at 2.58–2.61 Å, 1 Ag at 2.63 Å
S ×1 at 0.3168 0.5903 0.0991; neighbours 1 Cr at 2.28 Å, 2 Ag at 2.50–2.61 Å, 1 Hf at 2.57 Å
S ×1 at 0.6307 0.3977 0.8697; neighbours 2 Hf at 2.43–2.55 Å, 2 Ag at 2.72 Å
Volume 144.4 Å³ per formula unit, formation energy -0.878 eV/atom